## Relaxed crystal structures (computed, machine-learned potential, ±1.2 kcal/mol per atom)

Mn3Fe9P4
Space group P1 (No. 1), 16 atoms in the conventional cell
Cell: a = 4.457 Å, b = 6.793 Å, c = 6.799 Å, α = 83.61 °, β = 70.90 °, γ = 70.88 °
Mn ×1 at 0.3167 0.8079 0.0306; neighbours 2 P at 2.34–2.38 Å, 10 Fe at 2.49–3.44 Å, 3 Mn at 2.50–2.92 Å
Mn ×1 at 0.1555 0.1929 0.9683; neighbours 2 P at 2.34–2.38 Å, 10 Fe at 2.49–3.42 Å, 3 Mn at 2.50–2.92 Å
Mn ×1 at 0.6511 0.0306 0.1875; neighbours 2 P at 2.33–2.39 Å, 9 Fe at 2.48–3.45 Å, 4 Mn at 2.75–2.92 Å
Fe ×1 at 0.8740 0.9699 0.8069; neighbours 2 P at 2.30–2.38 Å, 8 Fe at 2.48–3.43 Å, 5 Mn at 2.48–2.94 Å
Fe ×1 at 0.3509 0.6025 0.6736; neighbours 4 P at 2.29–2.34 Å, 9 Fe at 2.51–2.98 Å, 2 Mn at 2.87–3.42 Å
Fe ×1 at 0.6247 0.3978 0.3283; neighbours 4 P at 2.29–2.33 Å, 8 Fe at 2.53–2.97 Å, 3 Mn at 2.72–3.44 Å
Fe ×1 at 0.9749 0.6736 0.3995; neighbours 4 P at 2.29–2.33 Å, 9 Fe at 2.54–3.43 Å, 2 Mn at 2.71–2.89 Å
Fe ×1 at 0.0504 0.3262 0.6017; neighbours 4 P at 2.29–2.33 Å, 9 Fe at 2.54–2.98 Å, 2 Mn at 2.69–3.45 Å
Fe ×1 at 0.9211 0.6136 0.0524; neighbours 3 P at 2.25–2.36 Å, 4 Mn at 2.49–2.82 Å, 6 Fe at 2.54–2.77 Å
Fe ×1 at 0.5864 0.3872 0.9480; neighbours 3 P at 2.26–2.36 Å, 4 Mn at 2.49–2.76 Å, 6 Fe at 2.53–2.83 Å
Fe ×1 at 0.0265 0.0513 0.3869; neighbours 3 P at 2.26–2.37 Å, 4 Mn at 2.52–2.84 Å, 6 Fe at 2.53–2.76 Å
Fe ×1 at 0.4615 0.9476 0.6148; neighbours 3 P at 2.27–2.38 Å, 7 Fe at 2.48–2.76 Å, 3 Mn at 2.77–2.81 Å
P ×1 at 0.7898 0.6538 0.7553; neighbours 8 Fe at 2.25–2.38 Å, 1 Mn at 2.34 Å
P ×1 at 0.1945 0.3473 0.2459; neighbours 7 Fe at 2.26–2.37 Å, 2 Mn at 2.34–2.39 Å
P ×1 at 0.4588 0.7537 0.3457; neighbours 7 Fe at 2.26–2.38 Å, 2 Mn at 2.33–2.38 Å
P ×1 at 0.5632 0.2441 0.6546; neighbours 8 Fe at 2.27–2.36 Å, 1 Mn at 2.38 Å
Volume 183.8 Å³ per formula unit, formation energy −116 kcal/mol

---

MnFeP2
Space group Pmc2_1 (No. 26), 8 atoms in the conventional cell
Cell: a = 3.139 Å, b = 5.806 Å, c = 5.165 Å
Mn ×2 at 0.0000 0.0469 0.5011; neighbours 6 P at 2.28–2.39 Å, 4 Mn at 2.64–3.14 Å, 2 Fe at 2.79 Å
Fe ×2 at 0.5000 0.4444 0.4968; neighbours 6 P at 2.22–2.35 Å, 4 Fe at 2.66–3.14 Å, 2 Mn at 2.79 Å
P ×2 at 0.5000 0.8143 0.3137; neighbours 2 Fe at 2.22–2.35 Å, 4 Mn at 2.29–2.39 Å
P ×2 at 0.0000 0.6755 0.6884; neighbours 2 Mn at 2.28–2.36 Å, 4 Fe at 2.29–2.34 Å
Volume 47.1 Å³ per formula unit, formation energy −51 kcal/mol

---

Mn4Fe2P3
Space group Amm2 (No. 38), 18 atoms in the conventional cell
Cell: a = 3.268 Å, b = 10.551 Å, c = 6.124 Å
Mn ×2 at 0.0000 0.0000 0.4013; neighbours 5 P at 2.46 Å, 8 Mn at 2.65–3.27 Å, 4 Fe at 3.21–3.24 Å
Mn ×4 at 0.5000 0.3687 0.6282; neighbours 4 P at 2.28–2.30 Å, 4 Fe at 2.63–2.69 Å, 6 Mn at 2.72–3.27 Å
Mn ×2 at 0.5000 0.0000 0.7417; neighbours 4 P at 2.27–2.29 Å, 6 Mn at 2.65–3.27 Å, 4 Fe at 2.71 Å
Fe ×4 at 0.0000 0.7016 0.3010; neighbours 5 P at 2.45–2.49 Å, 8 Mn at 2.63–3.24 Å, 4 Fe at 3.23–3.27 Å
P ×4 at 0.5000 0.8343 0.4996; neighbours 5 Mn at 2.28–2.47 Å, 4 Fe at 2.47–2.49 Å
P ×2 at 0.0000 0.0000 0.9992; neighbours 7 Mn at 2.27–2.46 Å, 2 Fe at 2.45 Å
Volume 105.6 Å³ per formula unit, formation energy −93 kcal/mol

---

MnFePt2
Space group P4/mmm (No. 123), 4 atoms in the conventional cell
Cell: a = 2.786 Å, c = 7.308 Å
Mn ×1 at 0.0000 0.0000 0.5000; neighbours 8 Pt at 2.72 Å, 4 Mn at 2.79 Å
Fe ×1 at 0.0000 0.0000 0.0000; neighbours 8 Pt at 2.65 Å, 4 Fe at 2.79 Å
Pt ×2 at 0.5000 0.5000 0.7568; neighbours 4 Fe at 2.65 Å, 4 Mn at 2.72 Å, 4 Pt at 2.79 Å
Volume 56.7 Å³ per formula unit, formation energy −39 kcal/mol

---

Mn4FeS5
Space group R-3m (No. 166), 30 atoms in the conventional cell
Cell: a = 3.653 Å, c = 44.703 Å
Mn ×6 at 0.6667 0.3333 0.9344; neighbours 6 S at 2.59 Å
Mn ×6 at 0.3333 0.6667 0.8670; neighbours 6 S at 2.59 Å
Fe ×3 at 0.3333 0.6667 0.6667; neighbours 6 S at 2.54 Å
S ×6 at 0.0000 0.0000 0.6985; neighbours 3 Fe at 2.54 Å, 3 Mn at 2.59 Å
S ×3 at 0.6667 0.3333 0.8333; neighbours 6 Mn at 2.59 Å
S ×6 at 0.3333 0.6667 0.7659; neighbours 6 Mn at 2.59 Å
Volume 172.2 Å³ per formula unit, formation energy −228 kcal/mol

---

Mn4FeS5
Space group C2/m (No. 12), 20 atoms in the conventional cell
Cell: a = 12.110 Å, b = 3.652 Å, c = 8.944 Å, β = 119.47 °
Mn ×4 at 0.1005 0.5000 0.8994; neighbours 6 S at 2.58–2.61 Å
Mn ×4 at 0.1997 0.0000 0.3016; neighbours 6 S at 2.57–2.60 Å
Fe ×2 at 0.0000 0.0000 0.5000; neighbours 6 S at 2.55 Å
S ×2 at 0.0000 0.0000 0.0000; neighbours 6 Mn at 2.59 Å
S ×4 at 0.0977 0.5000 0.4029; neighbours 2 Fe at 2.55 Å, 4 Mn at 2.57–2.60 Å
S ×4 at 0.6984 0.5000 0.7965; neighbours 1 Fe at 2.56 Å, 5 Mn at 2.58–2.61 Å
Volume 172.2 Å³ per formula unit, formation energy −228 kcal/mol